# Relaxed crystal structures (calculated, ±5 kJ/mol per atom)

Ho2Pd2Cd
Space group P4/mbm (No. 127), 10 atoms in the conventional cell
Cell: a = 7.616 Å, c = 3.643 Å
Ho ×4; neighbours 6 Pd at 2.82–2.94 Å, 4 Cd at 3.36 Å, 7 Ho at 3.64–4.00 Å
Cd ×2; neighbours 4 Pd at 2.99 Å, 8 Ho at 3.36 Å
Pd ×4; neighbours 1 Pd at 2.80 Å, 6 Ho at 2.82–2.94 Å, 2 Cd at 2.99 Å
Volume 105.7 Å³ per formula unit, formation energy -405 kJ/mol
Same arrangement of atoms: Yb2Pd2Cd, Dy2Au2Sn, MgHo2Pd2, Ho2Cu2Cd

Na4CaZrSiP2O12
Space group Cc (No. 9), 252 atoms in the conventional cell
Cell: a = 15.931 Å, b = 9.192 Å, c = 21.796 Å, β = 90.57 °
Na: neighbours 5 to 8 O at 2.19–3.04 Å
Ca: neighbours 6 O at 2.16–2.39 Å
Zr: neighbours 6 O at 1.99–2.24 Å
Si: neighbours 4 O at 1.58–1.69 Å
P: neighbours 4 O at 1.50–1.58 Å
O: neighbours 0 to 1 Si at 1.58–1.69 Å, 0 to 1 Ca at 2.16–2.39 Å, 1 to 4 Na at 2.19–3.04 Å, 0 to 1 P at 1.50–1.58 Å, 0 to 1 Zr at 1.99–2.24 Å
Volume 266.0 Å³ per formula unit, formation energy -5854 kJ/mol